Crystal structure (computed, machine-learned potential, ±5 kJ/mol per atom)

### CdCoH18N6Cl5
Space group Fd-3c (No. 228), 992 atoms in the conventional cell, origin choice 2
Cell: a = 22.270 Å
H ×192 at 0.2538 0.9475 0.3518
H ×192 at 0.6844 0.9685 0.8369
H ×192 at 0.7122 0.9090 0.8048
N ×192 at 0.7226 0.9516 0.8183
Cl ×64 at 0.4346 0.8154 0.4346
Cl ×96 at 0.1684 0.9184 0.5000
Co ×32 at 0.2500 0.5000 0.7500
Cd ×32 at 0.5000 0.7500 0.5000
Volume 345.2 Å³ per formula unit, formation energy −1879 kJ/mol
Same arrangement of atoms: HgCrH18N6Cl5, CuCrH18N6Br5, CoCuH18N6Cl5